Lowest-energy products of mixtures of solids, 0 K (computed, machine-learned potential)

PdSe + Gd2Se3: no products of lower energy found
ScN + HoN: no products of lower energy found
Tm2Se3 + Er = ErSe + 2 TmSe   -1.41 ± 0.2 eV
LuF3 + CeF3: no products of lower energy found
TmN + Zn3N2: no products of lower energy found
6 P2O5 + 4 MnO2 = O2 + 4 MnP3O9   -6.73 ± 0.8 eV


PdSe + Mg = Pd + MgSe
Formation energies (kJ/mol): PdSe -75; Mg 0; Pd 0; MgSe -294.
ΔE = 1×(0) + 1×(-294) − 1×(-75) − 1×(0) = -219 ± 11 kJ/mol

8 SbCl3 + 9 Nb = 8 Sb + 3 Nb3Cl8
Formation energies (kJ/mol): SbCl3 -391; Nb 0; Sb 0; Nb3Cl8 -1614.
ΔE = 8×(0) + 3×(-1614) − 8×(-391) − 9×(0) = -1714 ± 80 kJ/mol

SiO2 + 2 Li2O = Li4SiO4
Formation energies (kJ/mol): SiO2 -922; Li2O -601; Li4SiO4 -2319.
ΔE = 1×(-2319) − 1×(-922) − 2×(-601) = -195 ± 14 kJ/mol

HfI4 + 4 K = Hf + 4 KI
Formation energies (kJ/mol): HfI4 -496.26; K 0.00; Hf 0.00; KI -328.73.
ΔE = 1×(0.00) + 4×(-328.73) − 1×(-496.26) − 4×(0.00) ≈ -819 ± 17 kJ/mol

3 CoI2 + 2 Pm = 3 Co + 2 PmI3
Formation energies (kJ/mol): CoI2 -87; Pm 0; Co 0; PmI3 -601.
ΔE = 3×(0) + 2×(-601) − 3×(-87) − 2×(0) = -941 ± 20 kJ/mol

PaBr5 + IrBr3: no products of lower energy found

CuO + CdO: no products of lower energy found

Au2O3 + Al2O3: no products of lower energy found


PdSe2 + 4 Na ⟶ Pd + 2 Na2Se   -6.63 ± 0.3 eV
2 HfO2 + P2O5 ⟶ Hf2P2O9   -2.83 ± 0.2 eV
As2O5 + 10 Li ⟶ 2 As + 5 Li2O   -21.68 ± 0.3 eV


10 PdSe2 + 10 Mo ⟶ MoPd2 + 9 MoSe2 + 2 Pd4Se
Formation energies (eV): PdSe2 -0.977; Mo 0.000; MoPd2 -0.406; MoSe2 -2.290; Pd4Se -0.977.
ΔE = 1×(-0.406) + 9×(-2.290) + 2×(-0.977) − 10×(-0.977) − 10×(0.000) ≈ -13.20 ± 1.5 eV

NbF5 + Re: no products of lower energy found

NbBr5 + GdBr3: no products of lower energy found

Zr3N4 + 2 Li3N ⟶ 3 Li2ZrN2
Formation energies (eV): Zr3N4 -11.784; Li3N -1.739; Li2ZrN2 -6.235.
ΔE = 3×(-6.235) − 1×(-11.784) − 2×(-1.739) ≈ -3.44 ± 0.5 eV

PrCl3 + TbCl3: no products of lower energy found

ThO2 + Sn: no products of lower energy found

MoTe2 + Sm2Te3: no products of lower energy found

3 CdS + 2 Lu ⟶ 3 Cd + Lu2S3
Formation energies (eV): CdS -1.602; Lu 0.000; Cd 0.000; Lu2S3 -11.690.
ΔE = 3×(0.000) + 1×(-11.690) − 3×(-1.602) − 2×(0.000) ≈ -6.88 ± 0.3 eV


PdSe2 + PuSe2: no products of lower energy found
NdBr3 + CoBr2: no products of lower energy found
BaS + Bi: no products of lower energy found
3 PbCl4 + 2 U → 3 PbCl2 + 2 UCl3   −432 ± 8 kcal/mol
Be3N2 + EuN: no products of lower energy found
LuF3 + Xe: no products of lower energy found
HgO + Ca → Hg + CaO   −130 ± 1.4 kcal/mol
PtI2 + 2 K → Pt + 2 KI   −149 ± 2 kcal/mol


PdSe2 + IrSe2: no products of lower energy found

CdTe + CaTe: no products of lower energy found

WO2 + P2O5 -> WP2O7
Formation energies (eV): WO2 -6.15; P2O5 -15.77; WP2O7 -22.58.
ΔE = 1×(-22.58) − 1×(-6.15) − 1×(-15.77) = -0.66 ± 0.17 eV

3 PtTe2 + 7 Al -> 3 PtAl + 2 Al2Te3
Formation energies (eV): PtTe2 -1.181; Al 0.000; PtAl -2.095; Al2Te3 -2.827.
ΔE = 3×(-2.095) + 2×(-2.827) − 3×(-1.181) − 7×(0.000) ≈ -8.40 ± 0.6 eV

2 Eu2S3 + 3 Hf -> 4 EuS + Hf2S + HfS
Formation energies (eV): Eu2S3 -10.059; Hf 0.000; EuS -4.955; Hf2S -3.659; HfS -3.489.
ΔE = 4×(-4.955) + 1×(-3.659) + 1×(-3.489) − 2×(-10.059) − 3×(0.000) ≈ -6.85 ± 0.4 eV

3 Ag2O + 2 Tb -> 6 Ag + Tb2O3
Formation energies (eV): Ag2O -0.36; Tb 0.00; Ag 0.00; Tb2O3 -19.27.
ΔE = 6×(0.00) + 1×(-19.27) − 3×(-0.36) − 2×(0.00) = -18.19 ± 0.2 eV

TiSe2 + PtSe2: no products of lower energy found

BeS + BaS: no products of lower energy found

CaI2 + YI3: no products of lower energy found

OsO2 + Hf -> Os + HfO2
Formation energies (eV): OsO2 -2.95; Hf 0.00; Os 0.00; HfO2 -11.63.
ΔE = 1×(0.00) + 1×(-11.63) − 1×(-2.95) − 1×(0.00) = -8.68 ± 0.08 eV